Crystal structure (calculated, machine-learned potential, ±1.2 kcal/mol per atom)

### Lu3Ir2Ge3
Space group Cmcm (No. 63), 32 atoms in the conventional cell
Cell: a = 4.226 Å, b = 10.210 Å, c = 13.911 Å
Lu ×8 at 0.0000 0.0835 0.3889; neighbours 4 Ir at 2.91–3.19 Å, 7 Ge at 2.95–3.20 Å, 7 Lu at 3.41–4.23 Å
Lu ×4 at 0.5000 0.1418 0.7500; neighbours 5 Ge at 2.97–3.01 Å, 4 Ir at 3.02 Å, 8 Lu at 3.41–4.23 Å
Ge ×8 at 0.5000 0.1208 0.5351; neighbours 3 Ir at 2.45–2.63 Å, 1 Ge at 2.65 Å, 6 Lu at 2.96–3.20 Å
Ge ×4 at 0.5000 0.1534 0.2500; neighbours 2 Ir at 2.54 Å, 7 Lu at 2.95–3.01 Å
Ir ×8 at 0.0000 0.2011 0.6016; neighbours 4 Ge at 2.45–2.63 Å, 6 Lu at 2.91–3.19 Å
Volume 150.1 Å³ per formula unit, formation energy -180 kcal/mol